Polymorphs of Ce4UO10 (computed, ±2 kcal/mol)

a) I4/mmm, 196.4 Å³ per formula unit, relative energy 0.0 kcal/mol
   Ce: 8 O at 2.33–2.35 Å
   Ce: 8 O at 2.33 Å
   U: 8 O at 2.33 Å
   O: 2 U at 2.33 Å, 2 Ce at 2.35 Å
   O: 4 Ce at 2.33 Å
   O: 4 Ce at 2.33 Å

b) R-3m, 196.5 Å³ per formula unit, relative energy 0.7 kcal/mol
   Ce: 8 O at 2.32–2.37 Å
   Ce: 8 O at 2.33 Å
   U: 8 O at 2.31–2.33 Å
   O: 1 U at 2.31 Å, 3 Ce at 2.35 Å
   O: 4 Ce at 2.33 Å
   O: 4 Ce at 2.32 Å
   O: 3 U at 2.33 Å, 1 Ce at 2.37 Å
   O: 4 Ce at 2.33 Å